# Crystal structures (computed, from a machine-learned potential, ±0.03 eV per atom)

### Eu8Mn3Nb5O28
Space group C2 (No. 5), 88 atoms in the conventional cell
Cell: a = 12.983 Å, b = 7.598 Å, c = 11.648 Å, β = 100.70 °
Eu ×4 at 0.3756 0.1183 0.7440; neighbours 8 O at 2.28–2.61 Å
Eu ×4 at 0.6214 0.8736 0.7464; neighbours 8 O at 2.33–2.63 Å
Eu ×4 at 0.6174 0.6286 0.2279; neighbours 7 O at 2.29–2.48 Å
Eu ×4 at 0.3840 0.3748 0.2873; neighbours 7 O at 2.29–2.42 Å
Mn ×2 at 0.5000 0.0532 0.5000; neighbours 4 O at 1.97–2.13 Å
Mn ×2 at 0.5000 0.9378 0.0000; neighbours 4 O at 1.95–2.22 Å
Mn ×2 at 0.5000 0.6377 0.5000; neighbours 6 O at 1.91–2.08 Å
Nb ×4 at 0.2500 0.1391 0.9953; neighbours 6 O at 1.87–2.15 Å
Nb ×4 at 0.7536 0.8658 0.5082; neighbours 6 O at 1.90–2.13 Å
Nb ×2 at 0.5000 0.3742 0.0000; neighbours 6 O at 1.94–2.05 Å
O ×4 at 0.5138 0.6329 0.6657; neighbours 1 Mn at 1.91 Å, 3 Eu at 2.29–2.39 Å
O ×4 at 0.4907 0.3689 0.8321; neighbours 1 Nb at 1.94 Å, 3 Eu at 2.33–2.52 Å
O ×4 at 0.3948 0.1706 0.9686; neighbours 2 Nb at 1.98–2.05 Å, 1 Mn at 2.22 Å, 1 Eu at 2.61 Å
O ×4 at 0.6084 0.8413 0.5355; neighbours 1 Nb at 1.98 Å, 2 Mn at 2.08–2.13 Å, 1 Eu at 2.44 Å
O ×4 at 0.2978 0.1285 0.5307; neighbours 2 Nb at 1.90–2.13 Å, 1 Eu at 2.50 Å
O ×4 at 0.7012 0.8703 0.9713; neighbours 2 Nb at 1.87–2.15 Å, 1 Eu at 2.63 Å
O ×4 at 0.7116 0.1539 0.8373; neighbours 1 Nb at 1.93 Å, 3 Eu at 2.41–2.56 Å
O ×4 at 0.2879 0.8461 0.6634; neighbours 1 Nb at 1.98 Å, 3 Eu at 2.30–2.46 Å
O ×4 at 0.4751 0.1177 0.3332; neighbours 1 Mn at 1.97 Å, 3 Eu at 2.28–2.33 Å
O ×4 at 0.5264 0.8813 0.1660; neighbours 1 Mn at 1.95 Å, 3 Eu at 2.30–2.34 Å
O ×4 at 0.2138 0.0967 0.8235; neighbours 1 Nb at 1.99 Å, 3 Eu at 2.35–2.50 Å
O ×4 at 0.7875 0.8938 0.6842; neighbours 1 Nb at 2.03 Å, 3 Eu at 2.30–2.42 Å
O ×4 at 0.1100 0.0503 0.0224; neighbours 2 Nb at 1.94–2.02 Å, 1 Eu at 2.45 Å
O ×4 at 0.8875 0.9458 0.4840; neighbours 1 Nb at 1.91 Å, 1 Mn at 2.05 Å, 1 Eu at 2.35 Å
Volume 564.5 Å³ per formula unit, formation energy -137.53 eV per formula unit

### Eu2Mn2O5
Space group P4/mmm (No. 123), 9 atoms in the conventional cell
Cell: a = 3.889 Å, c = 7.527 Å
Eu ×1 at 0.0000 0.0000 0.0000; neighbours 8 O at 2.43 Å
Eu ×1 at 0.0000 0.0000 0.5000; neighbours 12 O at 2.75–3.02 Å
Mn ×2 at 0.5000 0.5000 0.2356; neighbours 5 O at 1.97–1.99 Å
O ×4 at 0.5000 0.0000 0.1937; neighbours 2 Mn at 1.97 Å, 4 Eu at 2.43–3.02 Å
O ×1 at 0.5000 0.5000 0.5000; neighbours 2 Mn at 1.99 Å, 4 Eu at 2.75 Å
Volume 113.9 Å³ per formula unit, formation energy -24.15 eV per formula unit
Same arrangement of atoms: Er2Sc2O5, Co2Eu2O5

### Eu2Mn2O5
Space group P1 (No. 1), 18 atoms in the conventional cell
Cell: a = 5.441 Å, b = 5.678 Å, c = 8.672 Å, α = 71.20 °, β = 72.29 °, γ = 89.92 °
Eu ×1 at 0.3794 0.8647 0.2154; neighbours 8 O at 2.24–3.26 Å
Eu ×1 at 0.5996 0.1343 0.7745; neighbours 8 O at 2.24–3.20 Å
Eu ×1 at 0.8723 0.4076 0.2227; neighbours 8 O at 2.23–3.24 Å
Eu ×1 at 0.1169 0.6062 0.7675; neighbours 8 O at 2.41–3.00 Å
Mn ×1 at 0.0041 0.0045 0.0006; neighbours 6 O at 1.89–2.31 Å
Mn ×1 at 0.5056 0.5006 0.9975; neighbours 6 O at 2.05–2.23 Å
Mn ×1 at 0.7171 0.8004 0.4986; neighbours 4 O at 1.98–2.09 Å
Mn ×1 at 0.2208 0.2005 0.4954; neighbours 4 O at 1.98–2.11 Å
O ×1 at 0.2776 0.7902 0.9709; neighbours 2 Mn at 1.93–2.05 Å, 4 Eu at 2.42–2.89 Å
O ×1 at 0.2074 0.2281 0.0552; neighbours 2 Mn at 1.94–2.07 Å, 4 Eu at 2.41–2.90 Å
O ×1 at 0.7794 0.7853 0.9669; neighbours 2 Mn at 1.89–2.10 Å, 4 Eu at 2.55–2.72 Å
O ×1 at 0.7251 0.2005 0.0457; neighbours 2 Mn at 1.90–2.08 Å, 4 Eu at 2.42–3.00 Å
O ×1 at 0.9319 0.7529 0.2830; neighbours 2 Mn at 1.98–2.31 Å, 3 Eu at 2.23–3.26 Å
O ×1 at 0.2060 0.2085 0.7250; neighbours 2 Mn at 1.98–2.21 Å, 3 Eu at 2.32–3.20 Å
O ×1 at 0.4350 0.4531 0.2732; neighbours 2 Mn at 2.00–2.23 Å, 3 Eu at 2.27–3.24 Å
O ×1 at 0.6629 0.5440 0.7304; neighbours 2 Mn at 2.00–2.14 Å, 3 Eu at 2.24–2.92 Å
O ×1 at 0.3530 0.8678 0.4772; neighbours 2 Mn at 2.06 Å, 2 Eu at 2.24–2.41 Å
O ×1 at 0.8340 0.1507 0.5002; neighbours 2 Mn at 2.09–2.11 Å, 2 Eu at 2.30–2.32 Å
Volume 120.1 Å³ per formula unit, formation energy -24.34 eV per formula unit

### PrEuMnSbO6
Space group F-43m (No. 216), 40 atoms in the conventional cell
Cell: a = 7.994 Å
Pr ×4 at 0.7500 0.2500 0.2500; neighbours 12 O at 2.83 Å
Eu ×4 at 0.2500 0.2500 0.2500; neighbours 12 O at 2.83 Å
Mn ×4 at 0.0000 0.0000 0.0000; neighbours 6 O at 2.06 Å
Sb ×4 at 0.5000 0.5000 0.5000; neighbours 6 O at 1.94 Å
O ×24 at 0.2572 0.0000 0.0000; neighbours 1 Sb at 1.94 Å, 1 Mn at 2.06 Å, 2 Eu at 2.83 Å, 2 Pr at 2.83 Å
Volume 127.7 Å³ per formula unit, formation energy -26.01 eV per formula unit
Same arrangement of atoms: CaLaFeVO6, SrCaVWO6, SrCaDyBiO6, BaNiCeEuO6